## Crystal structure (computed, from a machine-learned potential, ±0.03 eV/atom)

Na4MgTi2Si2O10
Space group Cm (No. 8), 38 atoms in the conventional cell
Cell: a = 9.576 Å, b = 9.555 Å, c = 5.095 Å, β = 92.50 °
Na ×4; neighbours 6 O at 2.28–2.65 Å
Na ×2; neighbours 5 O at 2.19–2.50 Å
Na ×2; neighbours 6 O at 2.32–2.81 Å
Mg ×2; neighbours 5 O at 1.95–2.04 Å
Ti ×2; neighbours 5 O at 1.81–2.21 Å
Ti ×2; neighbours 5 O at 1.76–2.23 Å
Si ×4; neighbours 4 O at 1.60–1.68 Å
O ×2; neighbours 1 Ti at 1.81 Å, 1 Mg at 1.99 Å, 3 Na at 2.65–2.81 Å
O ×2; neighbours 1 Ti at 1.76 Å, 4 Na at 2.19–2.64 Å
O ×4; neighbours 1 Si at 1.61 Å, 1 Ti at 2.02 Å, 2 Na at 2.31–2.37 Å
O ×4; neighbours 1 Si at 1.66 Å, 1 Mg at 2.04 Å, 1 Ti at 2.21 Å, 2 Na at 2.31–2.49 Å
O ×4; neighbours 1 Si at 1.68 Å, 1 Mg at 1.95 Å, 1 Ti at 2.23 Å, 2 Na at 2.50–2.52 Å
O ×4; neighbours 1 Si at 1.60 Å, 1 Ti at 2.06 Å, 2 Na at 2.28–2.32 Å
Volume 232.9 Å³ per formula unit, formation energy -2.688 eV/atom